## Relaxed crystal structure (computed, ±0.05 eV per atom)

### LaCo4B4
Space group P4_2/n (No. 86), 18 atoms in the conventional cell, origin choice 2
Cell: a = 7.121 Å, c = 3.798 Å
La ×2 at 0.2500 0.2500 0.7500
Co ×8 at 0.6352 0.3911 0.6434
B ×8 at 0.0468 0.9126 0.8544
Volume 96.3 Å³ per formula unit, formation energy -3.67 eV per formula unit